Crystal structures of RuSi (calculated, ±0.3 kcal/mol)

1) P2_13, 25.9 Å³ per formula unit, relative energy 0.0 kcal/mol
   Si: 7 Ru at 2.37–2.69 Å
   Ru: 7 Si at 2.37–2.69 Å, 6 Ru at 2.87 Å

2) Pm-3m, 24.6 Å³ per formula unit, relative energy 0.9 kcal/mol
   Si: 8 Ru at 2.52 Å
   Ru: 8 Si at 2.52 Å, 6 Ru at 2.91 Å